X2Ni7, X = Sm, Tb, Dy and Er, space group P6_3/mmc (No. 194) (computed, ±0.05 eV/atom)

compound  a (Å)  c (Å)   X–Ni distance (Å)  energy of formation (eV/atom)
Sm2Ni7    4.951  24.175  2.83               -0.348
Tb2Ni7    4.922  24.056  2.81               -0.370
Dy2Ni7    4.911  24.010  2.80               -0.378
Er2Ni7    4.894  23.928  2.79               -0.386